## Relaxed crystal structure (computed, machine-learned potential, ±0.05 eV/atom)

CaH20C4P2N8O12
Space group P2_1/c (No. 14), 94 atoms in the conventional cell
Cell: a = 5.590 Å, b = 21.100 Å, c = 9.165 Å, β = 126.85 °
Ca ×2 at 0.5000 0.0000 0.5000; neighbours 6 O at 2.29–2.36 Å
P ×4 at 0.8962 0.9081 0.3911; neighbours 4 O at 1.50–1.59 Å
H ×4 at 0.8596 0.8154 0.2781; neighbours 1 O at 1.00 Å
H ×4 at 0.9957 0.9023 0.6601; neighbours 1 O at 0.99 Å
H ×4 at 0.5784 0.9846 0.8604; neighbours 1 N at 1.01 Å
H ×4 at 0.8190 0.9514 0.0808; neighbours 1 N at 1.01 Å
H ×4 at 0.1665 0.8809 0.1450; neighbours 1 N at 1.01 Å
H ×4 at 0.2267 0.8608 0.9876; neighbours 1 N at 1.01 Å
H ×4 at 0.4085 0.8441 0.4953; neighbours 1 N at 1.01 Å
H ×4 at 0.7109 0.7922 0.6051; neighbours 1 N at 1.01 Å
H ×4 at 0.6879 0.7024 0.4688; neighbours 1 N at 1.01 Å
H ×4 at 0.3543 0.6777 0.2699; neighbours 1 N at 1.01 Å
C ×4 at 0.8741 0.9198 0.8941; neighbours 1 O at 1.27 Å, 2 N at 1.34 Å
C ×4 at 0.3259 0.7583 0.3764; neighbours 1 O at 1.26 Å, 2 N at 1.34 Å
N ×4 at 0.7309 0.9517 0.9469; neighbours 2 H at 1.01 Å, 1 C at 1.34 Å
N ×4 at 0.0884 0.8791 0.0131; neighbours 2 H at 1.01 Å, 1 C at 1.34 Å
N ×4 at 0.4884 0.7997 0.5139; neighbours 2 H at 1.01 Å, 1 C at 1.34 Å
N ×4 at 0.4623 0.7042 0.3847; neighbours 2 H at 1.01 Å, 1 C at 1.35 Å
O ×4 at 0.6633 0.9560 0.3458; neighbours 1 P at 1.50 Å, 1 Ca at 2.29 Å
O ×4 at 0.1122 0.9259 0.3507; neighbours 1 P at 1.51 Å, 1 Ca at 2.34 Å
O ×4 at 0.7305 0.8454 0.2866; neighbours 1 H at 1.00 Å, 1 P at 1.57 Å
O ×4 at 0.0938 0.8920 0.6023; neighbours 1 H at 0.99 Å, 1 P at 1.59 Å
O ×4 at 0.8022 0.9263 0.7351; neighbours 1 C at 1.27 Å, 1 Ca at 2.36 Å
O ×4 at 0.0541 0.7673 0.2499; neighbours 1 C at 1.26 Å
Volume 432.5 Å³ per formula unit, formation energy -1.055 eV/atom